## Crystal structures of Hg3S2Cl2 (computed, ±7 meV/atom)

1) Pc, 172.3 Å³ per formula unit, relative energy 53 meV/atom
   Hg: 2 to 4 S at 2.41–2.99 Å, 2 to 4 Cl at 2.69–3.18 Å
   S: 4 Hg at 2.41–2.99 Å
   Cl: 3 to 5 Hg at 2.69–3.18 Å
2) I2_13, 175.1 Å³ per formula unit, relative energy 0 meV/atom
   Hg: 2 S at 2.41 Å, 2 Cl at 2.84 Å
   S: 3 Hg at 2.41 Å
   Cl: 3 Hg at 2.84 Å
3) Pm-3n, 177.3 Å³ per formula unit, relative energy 4 meV/atom
   Hg: 2 S at 2.38–2.41 Å, 3 Cl at 2.70–3.23 Å
   S: 3 Hg at 2.38–2.41 Å
   Cl: 0 to 8 Hg at 2.70–3.23 Å

* * *

## Crystal structures of Hg3Sb (±0.6 kcal/mol)

1) Fm-3m, 95.5 Å³ per formula unit, energy above the lowest 2.2 kcal/mol; a = 7.256 Å
   Hg (0.750, 0.750, 0.250): 4 Sb at 3.14 Å, 4 Hg at 3.14 Å
   Hg (0.000, 0.000, 0.500): 8 Hg at 3.14 Å
   Sb (0.000, 0.000, 0.000): 8 Hg at 3.14 Å

2) P6_3/mmc, 95.7 Å³ per formula unit, energy above the lowest 2.8 kcal/mol; a = 6.251 Å, c = 5.655 Å
   Hg (0.333, 0.167, 0.750): 4 Hg at 3.13 Å, 4 Sb at 3.13–3.35 Å
   Sb (0.667, 0.333, 0.250): 12 Hg at 3.13–3.35 Å

3) I4/mmm, 95.2 Å³ per formula unit, energy above the lowest 0.0 kcal/mol; a = 4.243 Å, c = 10.578 Å
   Hg (0.500, 0.000, 0.750): 4 Hg at 3.00 Å
   Hg (0.500, 0.500, 0.000): 4 Sb at 3.00 Å
   Sb (0.500, 0.500, 0.500): 4 Hg at 3.00 Å

* * *

## Crystal structures of Hg3TeO6 (±6 kJ/mol)

1) Ia-3d, 149.7 Å³ per formula unit, energy above the lowest 61.0 kJ/mol; a = 13.381 Å
   Hg (0.625, 0.725, 0.975): 4 O at 2.11–2.36 Å
   Te (0.500, 0.000, 0.000): 6 O at 1.93 Å
   O (0.259, 0.244, 0.394): 1 Te at 1.93 Å, 2 Hg at 2.11–2.36 Å

2) Ia-3, 149.3 Å³ per formula unit, energy above the lowest 0.0 kJ/mol; a = 13.368 Å
   Hg (0.707, 0.041, 0.125): 5 O at 2.05–2.74 Å
   Te (0.750, 0.250, 0.250): 6 O at 1.93 Å
   Te (0.000, 0.500, 0.000): 6 O at 1.93 Å
   O (0.106, 0.745, 0.743): 1 Te at 1.93 Å, 2 Hg at 2.05–2.61 Å
   O (0.644, 0.494, 0.006): 1 Te at 1.93 Å, 3 Hg at 2.05–2.74 Å